Crystal structure (calculated, ±3 kJ/mol per atom)

### Ba6Tm2Al4O15
Space group P2/c (No. 13), 54 atoms in the conventional cell
Cell: a = 7.784 Å, b = 5.856 Å, c = 18.214 Å, β = 91.67 °
Ba ×4 at 0.9992 0.7549 0.5813; neighbours 10 O at 2.50–3.17 Å
Ba ×4 at 0.5285 0.7481 0.5900; neighbours 11 O at 2.73–3.62 Å
Ba ×2 at 0.5000 0.7269 0.2500; neighbours 10 O at 2.67–3.60 Å
Ba ×2 at 0.0000 0.6804 0.2500; neighbours 8 O at 2.75–2.93 Å
Tm ×4 at 0.7467 0.7490 0.4107; neighbours 6 O at 2.19–2.36 Å
Al ×4 at 0.7470 0.7475 0.0561; neighbours 4 O at 1.77 Å
Al ×4 at 0.7221 0.7665 0.7680; neighbours 4 O at 1.72–1.77 Å
O ×2 at 0.5000 0.2087 0.2500; neighbours 2 Al at 1.76 Å, 4 Ba at 2.82–3.04 Å
O ×4 at 0.7342 0.5018 0.5010; neighbours 1 Al at 1.77 Å, 1 Tm at 2.20 Å, 4 Ba at 2.73–3.00 Å
O ×4 at 0.5547 0.7617 0.1064; neighbours 1 Al at 1.78 Å, 1 Tm at 2.36 Å, 4 Ba at 2.67–3.62 Å
O ×4 at 0.7355 0.0147 0.4949; neighbours 1 Al at 1.78 Å, 1 Tm at 2.19 Å, 4 Ba at 2.86–2.97 Å
O ×4 at 0.8097 0.3209 0.1868; neighbours 1 Al at 1.72 Å, 4 Ba at 2.50–3.60 Å
O ×4 at 0.7448 0.4572 0.3333; neighbours 1 Al at 1.77 Å, 1 Tm at 2.21 Å, 4 Ba at 2.78–2.87 Å
O ×4 at 0.7723 0.9762 0.3131; neighbours 1 Al at 1.75 Å, 1 Tm at 2.23 Å, 4 Ba at 2.75–3.38 Å
O ×4 at 0.9619 0.7527 0.0915; neighbours 1 Al at 1.78 Å, 1 Tm at 2.27 Å, 4 Ba at 2.90–3.17 Å
Volume 415.0 Å³ per formula unit, formation energy −9011 kJ/mol